# Relaxed crystal structures (computed, ±0.03 eV per atom)

### NaInS2
Space group R-3m (No. 166), 12 atoms in the conventional cell
Cell: a = 3.787 Å, c = 19.760 Å
Na ×3 at 0.6667 0.3333 0.8333; neighbours 6 S at 2.86 Å
In ×3 at 0.3333 0.6667 0.6667; neighbours 6 S at 2.62 Å
S ×6 at 0.0000 0.0000 0.7400; neighbours 3 In at 2.62 Å, 3 Na at 2.86 Å
Volume 81.8 Å³ per formula unit, formation energy -4.37 eV per formula unit
Same arrangement of atoms: NaDyS2, RbBiS2, CuCrS2, Zr2BN

### Na10Al6Nb2Si7S5O48
Space group P1 (No. 1), 234 atoms in the conventional cell
Cell: a = 8.608 Å, b = 14.970 Å, c = 21.551 Å, α = 90.74 °, β = 90.10 °, γ = 90.15 °
Na: neighbours 5 to 8 O at 2.17–3.02 Å
Nb: neighbours 6 O at 1.81–2.27 Å
Al: neighbours 4 to 6 O at 1.73–2.33 Å
Si: neighbours 4 O at 1.57–1.71 Å
S: neighbours 4 O at 1.43–1.51 Å
O: neighbours 0 to 1 Si at 1.57–1.71 Å, 0 to 1 Al at 1.73–2.33 Å, 0 to 3 Na at 2.17–3.02 Å, 0 to 1 S at 1.43–1.51 Å, 0 to 1 Nb at 1.81–2.27 Å
Volume 925.6 Å³ per formula unit, formation energy -203.16 eV per formula unit

---

# Relaxed crystal structures (±3 kJ/mol per atom)

MgZn2Ni4O8
Space group P1 (No. 1), 15 atoms in the conventional cell
Cell: a = 3.003 Å, b = 5.040 Å, c = 10.518 Å, α = 77.07 °, β = 84.19 °, γ = 85.48 °
Mg ×1 at 0.2395 0.1407 0.8162; neighbours 6 O at 2.02–2.36 Å
Zn ×1 at 0.6608 0.2291 0.2739; neighbours 4 O at 1.95–2.05 Å
Zn ×1 at 0.3338 0.7394 0.6768; neighbours 5 O at 1.95–2.07 Å
Ni ×1 at 0.7343 0.4393 0.9753; neighbours 4 O at 1.81–1.89 Å
Ni ×1 at 0.2179 0.8437 0.0944; neighbours 5 O at 1.94–2.15 Å
Ni ×1 at 0.7567 0.2293 0.5556; neighbours 5 O at 1.84–2.03 Å
Ni ×1 at 0.1725 0.7221 0.4197; neighbours 6 O at 1.98–2.26 Å
O ×1 at 0.1826 0.4226 0.6153; neighbours 3 Ni at 1.90–2.26 Å, 1 Zn at 1.95 Å, 1 Mg at 2.28 Å
O ×1 at 0.7342 0.4685 0.3953; neighbours 3 Ni at 1.84–2.07 Å, 1 Zn at 1.98 Å
O ×1 at 0.7287 0.5662 0.1234; neighbours 3 Ni at 1.81–2.06 Å, 1 Zn at 2.05 Å
O ×1 at 0.2675 0.5153 0.8645; neighbours 2 Ni at 1.88–1.89 Å, 1 Zn at 2.04 Å, 1 Mg at 2.07 Å
O ×1 at 0.7830 0.9859 0.7212; neighbours 1 Ni at 1.90 Å, 2 Mg at 2.02–2.07 Å, 2 Zn at 2.06 Å
O ×1 at 0.2010 0.9978 0.2487; neighbours 2 Ni at 1.94–2.01 Å, 2 Zn at 1.95 Å
O ×1 at 0.7561 0.0641 0.9771; neighbours 3 Ni at 1.88–2.15 Å, 2 Mg at 2.10–2.36 Å
O ×1 at 0.5855 0.9360 0.4926; neighbours 3 Ni at 1.87–2.16 Å, 1 Zn at 2.07 Å
Volume 154.1 Å³ per formula unit, formation energy -2020 kJ/mol

NaCa3Zn3ScSi8O24
Space group P2/c (No. 13), 80 atoms in the conventional cell
Cell: a = 5.252 Å, b = 17.869 Å, c = 9.751 Å, β = 105.35 °
Na ×2 at 0.0000 0.5276 0.7500; neighbours 8 O at 2.37–2.77 Å
Ca ×2 at 0.5000 0.2747 0.2500; neighbours 8 O at 2.34–2.74 Å
Ca ×2 at 0.0000 0.0248 0.7500; neighbours 8 O at 2.33–2.73 Å
Ca ×2 at 0.5000 0.7766 0.2500; neighbours 8 O at 2.33–2.71 Å
Sc ×2 at 0.5000 0.5746 0.2500; neighbours 6 O at 2.02–2.17 Å
Zn ×2 at 0.0000 0.3269 0.7500; neighbours 6 O at 2.05–2.13 Å
Zn ×2 at 0.5000 0.0784 0.2500; neighbours 6 O at 2.07–2.14 Å
Zn ×2 at 0.0000 0.1717 0.2500; neighbours 6 O at 2.06–2.15 Å
Si ×4 at 0.1927 0.1709 0.9633; neighbours 4 O at 1.59–1.69 Å
Si ×4 at 0.6933 0.9217 0.4638; neighbours 4 O at 1.58–1.69 Å
Si ×4 at 0.1972 0.3284 0.4607; neighbours 4 O at 1.59–1.67 Å
Si ×4 at 0.7001 0.4195 0.4622; neighbours 4 O at 1.59–1.66 Å
O ×4 at 0.8995 0.3644 0.4002; neighbours 2 Si at 1.65 Å, 1 Na at 2.56 Å, 1 Ca at 2.74 Å
O ×4 at 0.3945 0.1154 0.8996; neighbours 2 Si at 1.67–1.69 Å, 2 Ca at 2.57–2.73 Å
O ×4 at 0.2097 0.2486 0.8874; neighbours 1 Si at 1.59 Å, 1 Zn at 2.05 Å, 1 Ca at 2.33 Å
O ×4 at 0.8939 0.8661 0.3994; neighbours 2 Si at 1.66–1.69 Å, 2 Ca at 2.58–2.71 Å
O ×4 at 0.2775 0.1692 0.1332; neighbours 1 Si at 1.60 Å, 2 Zn at 2.07–2.14 Å, 1 Ca at 2.35 Å
O ×4 at 0.7118 0.9997 0.3898; neighbours 1 Si at 1.58 Å, 1 Zn at 2.07 Å, 1 Ca at 2.33 Å
O ×4 at 0.4054 0.6193 0.8989; neighbours 2 Si at 1.66 Å, 1 Ca at 2.51 Å, 1 Na at 2.77 Å
O ×4 at 0.7777 0.9197 0.6338; neighbours 1 Si at 1.60 Å, 2 Zn at 2.07–2.15 Å, 1 Ca at 2.34 Å
O ×4 at 0.2132 0.2488 0.3915; neighbours 1 Si at 1.59 Å, 1 Zn at 2.06 Å, 1 Ca at 2.34 Å
O ×4 at 0.2830 0.3318 0.6324; neighbours 1 Si at 1.62 Å, 1 Zn at 2.11 Å, 1 Sc at 2.17 Å, 1 Ca at 2.38 Å
O ×4 at 0.7057 0.4991 0.3908; neighbours 1 Si at 1.59 Å, 1 Sc at 2.02 Å, 1 Na at 2.37 Å
O ×4 at 0.7772 0.4167 0.6327; neighbours 1 Si at 1.60 Å, 1 Sc at 2.08 Å, 1 Zn at 2.13 Å, 1 Na at 2.43 Å
Volume 441.2 Å³ per formula unit, formation energy -11986 kJ/mol